## Polymorphs of Sr2InSbO6 (calculated, from a machine-learned potential, ±6 kJ/mol)

a) P2_1/c, 131.2 Å³ per formula unit, relative energy 0.0 kJ/mol
   Sr: 12 O at 2.50–3.37 Å
   In: 6 O at 2.14 Å
   Sb: 6 O at 1.97 Å
   O: 1 Sb at 1.98 Å, 1 In at 2.14 Å, 4 Sr at 2.52–3.37 Å
   O: 1 Sb at 1.98 Å, 1 In at 2.14 Å, 4 Sr at 2.52–3.35 Å
   O: 1 Sb at 1.97 Å, 1 In at 2.14 Å, 4 Sr at 2.50–3.22 Å

b) Fm-3m, 132.5 Å³ per formula unit, relative energy 38.4 kJ/mol
   Sr: 12 O at 2.86 Å
   In: 6 O at 2.10 Å
   Sb: 6 O at 1.95 Å
   O: 1 Sb at 1.95 Å, 1 In at 2.10 Å, 4 Sr at 2.86 Å

---

## Polymorphs of Sr2InTaO6 (±1.5 kcal/mol)

a) P2_1/c, 132.2 Å³ per formula unit, relative energy 0.0 kcal/mol; a = 5.705 Å, b = 5.735 Å, c = 9.883 Å, β = 125.2 °
   Sr (0.745, 0.529, 0.750): 12 O at 2.51–3.37 Å
   Ta (0.500, 0.500, 0.000): 6 O at 1.98 Å
   In (0.000, 0.500, 0.500): 6 O at 2.14 Å
   O (0.668, 0.725, 0.463): 1 Ta at 1.98 Å, 1 In at 2.14 Å, 4 Sr at 2.53–3.37 Å
   O (0.740, 0.206, 0.465): 1 Ta at 1.98 Å, 1 In at 2.14 Å, 4 Sr at 2.53–3.36 Å
   O (0.192, 0.484, 0.760): 1 Ta at 1.98 Å, 1 In at 2.14 Å, 4 Sr at 2.51–3.22 Å

b) Fm-3m, 134.4 Å³ per formula unit, relative energy 8.7 kcal/mol; a = 8.132 Å
   Sr (0.750, 0.250, 0.250): 12 O at 2.88 Å
   Ta (0.000, 0.500, 0.000): 6 O at 1.96 Å
   In (0.500, 0.500, 0.000): 6 O at 2.10 Å
   O (0.000, 0.500, 0.242): 1 Ta at 1.96 Å, 1 In at 2.10 Å, 4 Sr at 2.88 Å

c) I4/m, 132.2 Å³ per formula unit, relative energy 1.6 kcal/mol; a = 5.674 Å, c = 8.214 Å
   Sr (0.500, 0.000, 0.750): 12 O at 2.59–3.19 Å
   Ta (0.500, 0.500, 0.000): 6 O at 1.98 Å
   In (0.500, 0.500, 0.500): 6 O at 2.13 Å
   O (0.000, 0.000, 0.741): 1 Ta at 1.98 Å, 1 In at 2.13 Å, 4 Sr at 2.84 Å
   O (0.686, 0.206, 0.000): 1 Ta at 1.98 Å, 1 In at 2.13 Å, 4 Sr at 2.59–3.19 Å

d) C2/m, 132.4 Å³ per formula unit, relative energy 1.0 kcal/mol; a = 9.873 Å, b = 5.714 Å, c = 5.758 Å, β = 125.4 °
   Sr (0.250, 0.000, 0.242): 12 O at 2.49–3.27 Å
   Ta (0.500, 0.000, 0.000): 6 O at 1.98 Å
   In (0.500, 0.500, 0.500): 6 O at 2.13 Å
   O (0.760, 0.500, 0.685): 1 Ta at 1.98 Å, 1 In at 2.14 Å, 4 Sr at 2.49–3.27 Å
   O (0.959, 0.258, 0.198): 1 Ta at 1.98 Å, 1 In at 2.13 Å, 4 Sr at 2.60–3.14 Å

---

## Polymorphs of Sr2IrO4 (±1.1 kcal/mol)

a) P1, 114.8 Å³ per formula unit, energy above the lowest 67.6 kcal/mol; a = 7.228 Å, b = 8.069 Å, c = 15.875 Å, α = 96.0 °, β = 94.0 °, γ = 90.9 °
   Sr: 5 to 9 O at 2.34–3.38 Å
   Ir: 2 to 4 O at 1.81–2.08 Å, 0 to 2 Ir at 2.31–2.57 Å
   O: 0 to 2 Ir at 1.81–2.08 Å, 1 to 6 Sr at 2.34–3.38 Å, 0 to 1 O at 1.49–1.52 Å
b) I4_1/acd, 95.8 Å³ per formula unit, energy above the lowest 0.0 kcal/mol; a = 5.451 Å, c = 25.800 Å
   Sr: 9 O at 2.44–3.04 Å
   Ir: 6 O at 1.97–2.06 Å
   O: 1 to 2 Ir at 1.97–2.06 Å, 4 to 5 Sr at 2.44–3.04 Å
c) I4/mmm, 95.7 Å³ per formula unit, energy above the lowest 2.8 kcal/mol; a = 3.900 Å, c = 12.579 Å
   Sr: 9 O at 2.41–2.77 Å
   Ir: 6 O at 1.95–2.05 Å
   O: 1 to 2 Ir at 1.95–2.05 Å, 4 to 5 Sr at 2.41–2.77 Å

---

## Polymorphs of Sr2LaBiO6 (±1.5 kcal/mol)

A) Fm-3m, 164.7 Å³ per formula unit, energy above the lowest 35.7 kcal/mol; a = 8.701 Å
   Sr (0.750, 0.250, 0.750): 12 O at 3.08 Å
   La (0.500, 0.000, 0.000): 6 O at 2.30 Å
   Bi (0.500, 0.500, 0.000): 6 O at 2.05 Å
   O (0.736, 0.000, 0.500): 1 Bi at 2.05 Å, 1 La at 2.30 Å, 4 Sr at 3.08 Å

B) Pn-3, 159.2 Å³ per formula unit, energy above the lowest 11.3 kcal/mol; a = 8.603 Å; origin choice 2
   Sr (0.250, 0.250, 0.250): 12 O at 3.03 Å
   Sr (0.750, 0.750, 0.250): 8 O at 2.51–3.15 Å
   La (0.000, 0.000, 0.000): 6 O at 2.35 Å
   Bi (0.500, 0.500, 0.500): 6 O at 2.08 Å
   O (0.961, 0.049, 0.266): 1 Bi at 2.08 Å, 1 La at 2.35 Å, 3 Sr at 2.51–3.15 Å

C) P2_1/c, 156.0 Å³ per formula unit, energy above the lowest 0.0 kcal/mol; a = 5.955 Å, b = 6.147 Å, c = 10.369 Å, β = 124.7 °
   Sr (0.263, 0.050, 0.249): 8 O at 2.50–3.08 Å
   La (0.000, 0.500, 0.000): 6 O at 2.36–2.39 Å
   Bi (0.500, 0.000, 0.000): 6 O at 2.09–2.10 Å
   O (0.620, 0.719, 0.938): 1 Bi at 2.10 Å, 1 La at 2.39 Å, 3 Sr at 2.52–3.08 Å
   O (0.730, 0.187, 0.948): 1 Bi at 2.09 Å, 1 La at 2.36 Å, 3 Sr at 2.52–3.04 Å
   O (0.161, 0.455, 0.268): 1 Bi at 2.10 Å, 1 La at 2.39 Å, 2 Sr at 2.50–2.60 Å